Lowest-energy products of mixtures of solids, 0 K (calculated, machine-learned potential)

BaS + Eu ⟶ Ba + EuS   -0.05 ± 0.1 eV
2 Na2S + PtS2 ⟶ 2 NaS + Na2PtS2   -0.13 ± 0.2 eV
4 SbCl3 + 3 Th ⟶ 4 Sb + 3 ThCl4   -21.15 ± 0.4 eV
MnCl2 + 2 V ⟶ VCl2 + VMn   -0.16 ± 0.1 eV
BaS + Ti: no products of lower energy found
RuTe2 + UTe3: no products of lower energy found

3 HgSe + 2 Pm ⟶ 3 Hg + Pm2Se3   -220 ± 7 kcal/mol
LiI + Sm: no products of lower energy found

AsBr3 + TmBr3: no products of lower energy found
3 SbF5 + 5 Y = 3 Sb + 5 YF3   -4630 ± 40 kJ/mol
5 Ag2Se + 3 Np = 10 Ag + Np3Se5   -1141 ± 70 kJ/mol
PdCl2 + CuCl2: no products of lower energy found
CaO + Co: no products of lower energy found
3 P2Se5 + Nd2Se3 = 8 Se + 2 NdSe2 + 6 PSe   -72 ± 100 kJ/mol

2 Sb2S3 + 5 Co -> CoS2 + 4 CoSbS
Formation energies (kcal/mol): Sb2S3 −35.2; Co 0.0; CoS2 −34.5; CoSbS −33.2.
ΔE = 1×(−34.5) + 4×(−33.2) − 2×(−35.2) − 5×(0.0) ≈ −97 ± 12 kcal/mol

MnCl2 + PmCl3: no products of lower energy found

Si3N4 + P3N5: no products of lower energy found

3 CF4 + 4 Cr -> 3 C + 4 CrF3
Formation energies (kcal/mol): CF4 −230.2; Cr 0.0; C 0.0; CrF3 −274.4.
ΔE = 3×(0.0) + 4×(−274.4) − 3×(−230.2) − 4×(0.0) ≈ −407 ± 9 kcal/mol

BI3 + BeI2: no products of lower energy found

K2Te + Sn: no products of lower energy found